## Lowest-energy products of mixtures of solids, 0 K (computed, machine-learned potential)

BaF2 + Rb: no products of lower energy found
3 ZnCl2 + 2 Dy → 3 Zn + 2 DyCl3   -7.93 ± 0.2 eV
NaBr + In: no products of lower energy found
WBr4 + InBr3: no products of lower energy found
4 Pr2Se3 + 6 Ti → Pr3Se4 + 5 PrSe + 3 Ti2Se   -1.42 ± 1 eV
Gd2Se3 + ThSe2: no products of lower energy found
TiSe2 + ZnSe: no products of lower energy found
GaI3 + LaI3: no products of lower energy found
11 As2S3 + 33 Co → Co2S3 + Co9S8 + 22 CoAsS   -38.70 ± 1.4 eV
SnI4 + TlI3: no products of lower energy found